# ZSi2 in Cmcm (No. 63): Z = Ti, Zr and Hf (computed, ±0.05 eV per atom)

compound,a (Å),b (Å),c (Å),volume per formula unit (Å³),Z–Si distance (Å),formation energy from the elements (eV per formula unit)
TiSi2,3.527,13.553,3.557,42.5,2.58,−1.54
ZrSi2,3.678,14.717,3.653,49.4,2.70,−2.00
HfSi2,3.655,14.540,3.633,48.3,2.68,−1.77

# AXSi, space group Pnma: volume per formula unit in Å³ (±2%)

| A \ X | Co | Rh | Ir |
| --- | --- | --- | --- |
| Dy | 49.6 | 52.8 | 52.6 |
| Ho |  | 52.3 | 52.2 |
| Er | 48.8 | 51.9 | 51.7 |
| Tm | 48.3 |  | 51.3 |
| Lu | 47.6 | 50.7 | 50.5 |